Crystal structures (computed, machine-learned potential, ±3 kJ/mol per atom)

TmMo2SbO9
Space group C2/c (No. 15), 104 atoms in the conventional cell
Cell: a = 12.803 Å, b = 13.946 Å, c = 10.604 Å, β = 123.94 °
Tm ×4 at 0.5000 0.1693 0.2500
Tm ×4 at 0.5000 0.6264 0.2500
Sb ×8 at 0.6351 0.0195 0.0335
Mo ×8 at 0.1531 0.8927 0.5269
Mo ×8 at 0.2461 0.8120 0.1956
O ×8 at 0.0807 0.9859 0.3983
O ×8 at 0.5814 0.2847 0.4321
O ×8 at 0.1325 0.9114 0.6764
O ×8 at 0.6866 0.0912 0.4230
O ×8 at 0.6384 0.3337 0.0022
O ×8 at 0.3842 0.7637 0.2288
O ×8 at 0.6797 0.2293 0.2563
O ×8 at 0.2845 0.9249 0.2973
O ×8 at 0.5184 0.0580 0.1022
Volume 196.3 Å³ per formula unit, formation energy -2909 kJ/mol

---

YMo2SbO9
Space group C2/c (No. 15), 104 atoms in the conventional cell
Cell: a = 12.851 Å, b = 14.045 Å, c = 10.648 Å, β = 123.85 °
Y ×4 at 0.0000 0.8739 0.7500
Y ×4 at 0.0000 0.3298 0.7500
Sb ×8 at 0.8652 0.5185 0.4661
Mo ×8 at 0.7467 0.6876 0.6963
Mo ×8 at 0.6535 0.3932 0.5271
O ×8 at 0.0183 0.4421 0.6014
O ×8 at 0.4193 0.4857 0.1010
O ×8 at 0.7860 0.4244 0.2982
O ×8 at 0.1164 0.7364 0.7716
O ×8 at 0.8599 0.8344 0.4960
O ×8 at 0.1798 0.2694 0.7560
O ×8 at 0.0821 0.7859 0.4336
O ×8 at 0.1870 0.4085 0.9236
O ×8 at 0.3656 0.4117 0.8229
Volume 199.5 Å³ per formula unit, formation energy -2927 kJ/mol

---

ScMo3O8
Space group Cc (No. 9), 48 atoms in the conventional cell
Cell: a = 5.682 Å, b = 9.958 Å, c = 10.054 Å, β = 91.12 °
Sc ×4 at 0.9976 0.3361 0.0059
Mo ×4 at 0.7235 0.4249 0.7492
Mo ×4 at 0.5086 0.3474 0.2520
Mo ×4 at 0.2749 0.4191 0.7510
O ×4 at 0.9963 0.1688 0.1333
O ×4 at 0.7480 0.0823 0.6426
O ×4 at 0.2506 0.0839 0.6346
O ×4 at 0.0018 0.4839 0.8616
O ×4 at 0.2738 0.2415 0.3604
O ×4 at 0.7357 0.2436 0.3636
O ×4 at 0.4913 0.4952 0.3876
O ×4 at 0.4977 0.1685 0.1504
Volume 142.2 Å³ per formula unit, formation energy -2659 kJ/mol

---

TlScMo2O8
Space group P-3m1 (No. 164), 12 atoms in the conventional cell
Cell: a = 5.793 Å, c = 7.328 Å
Sc ×1 at 0.0000 0.0000 0.0000
Tl ×1 at 0.0000 0.0000 0.5000
Mo ×2 at 0.6667 0.3333 0.2486
O ×6 at 0.8347 0.1653 0.1715
O ×2 at 0.3333 0.6667 0.5167
Volume 213.0 Å³ per formula unit, formation energy -2661 kJ/mol
Same arrangement of atoms: TlAlMo2O8

---

ZnScMo3O8
Space group P6_3mc (No. 186), 26 atoms in the conventional cell
Cell: a = 5.758 Å, c = 10.445 Å
Sc ×2 at 0.3333 0.6667 0.5332
Zn ×2 at 0.3333 0.6667 0.9262
Mo ×6 at 0.1839 0.8161 0.2464
O ×6 at 0.1682 0.3364 0.6506
O ×6 at 0.4825 0.9650 0.3811
O ×2 at 0.0000 0.0000 0.8385
O ×2 at 0.6667 0.3333 0.6110
Volume 149.9 Å³ per formula unit, formation energy -2925 kJ/mol

---

SrMo2Se2O11
Space group P-1 (No. 2), 32 atoms in the conventional cell
Cell: a = 7.831 Å, b = 8.138 Å, c = 8.782 Å, α = 83.03 °, β = 65.47 °, γ = 66.91 °
Sr ×2 at 0.5662 0.2275 0.4774
Mo ×2 at 0.7269 0.3772 0.8053
Mo ×2 at 0.7209 0.9680 0.0493
Se ×2 at 0.7536 0.5509 0.1447
Se ×2 at 0.7646 0.7755 0.6861
O ×2 at 0.9509 0.3893 0.7772
O ×2 at 0.7685 0.2891 0.6196
O ×2 at 0.7301 0.1718 0.9252
O ×2 at 0.6397 0.6340 0.7163
O ×2 at 0.5995 0.5206 0.0636
O ×2 at 0.9482 0.8085 0.9310
O ×2 at 0.7539 0.0308 0.2104
O ×2 at 0.6224 0.7773 0.1936
O ×2 at 0.6062 0.9056 0.8713
O ×2 at 0.6704 0.4823 0.3367
O ×2 at 0.6845 0.9017 0.5488
Volume 233.9 Å³ per formula unit, formation energy -2844 kJ/mol